## Relaxed crystal structure (computed, machine-learned potential, ±0.05 eV/atom)

### ZrNbSi
Space group Amm2 (No. 38), 24 atoms in the conventional cell
Cell: a = 8.274 Å, b = 5.494 Å, c = 9.443 Å
Zr ×4 at 0.3033 0.5000 0.8329
Zr ×4 at 0.1885 0.5000 0.1651
Nb ×4 at 0.2276 0.5000 0.4992
Nb ×4 at 0.5000 0.7486 0.0831
Si ×2 at 0.5000 0.5000 0.3321
Si ×4 at 0.0000 0.2785 0.9099
Si ×2 at 0.0000 0.5000 0.6875
Volume 53.7 Å³ per formula unit, formation energy -0.418 eV/atom


## Na2Ca4ZrNbSi4O17F polymorphs (±7 meV/atom)

A) P2_1, 379.8 Å³ per formula unit, energy above the lowest 0 meV/atom
   Na: 1 F at 2.19–2.27 Å, 7 O at 2.27–2.98 Å
   Ca: 0 to 1 F at 2.24–2.28 Å, 5 to 8 O at 2.28–2.89 Å
   Zr: 6 O at 2.05–2.16 Å
   Nb: 6 O at 1.82–2.26 Å
   Si: 4 O at 1.59–1.66 Å
   O: 0 to 2 Si at 1.59–1.66 Å, 1 to 3 Ca at 2.28–2.89 Å, 0 to 2 Na at 2.27–2.98 Å, 0 to 1 Nb at 1.82–2.26 Å, 0 to 1 Zr at 2.05–2.16 Å
   F: 2 Na at 2.19–2.27 Å, 2 Ca at 2.24–2.28 Å
B) P2_1, 386.1 Å³ per formula unit, energy above the lowest 87 meV/atom
   Na: 6 to 7 O at 2.15–2.87 Å, 1 F at 2.38–2.59 Å
   Ca: 6 to 7 O at 2.09–2.94 Å, 0 to 1 F at 2.26 Å
   Zr: 6 O at 2.03–2.15 Å
   Nb: 5 O at 1.79–2.18 Å, 1 F at 2.08 Å
   Si: 4 O at 1.59–1.67 Å
   O: 0 to 2 Si at 1.59–1.67 Å, 0 to 1 Nb at 1.79–2.18 Å, 1 to 3 Ca at 2.09–2.94 Å, 0 to 2 Na at 2.15–2.87 Å, 0 to 1 Zr at 2.03–2.15 Å
   F: 1 Nb at 2.08 Å, 1 Ca at 2.26 Å, 2 Na at 2.38–2.59 Å


## Relaxed crystal structures (±5 kJ/mol per atom)

### ZrNb2VC4
Space group R3m (No. 160), 24 atoms in the conventional cell
Cell: a = 3.151 Å, c = 30.653 Å
Zr ×3 at 0.0000 0.0000 0.8779; neighbours 6 C at 2.28–2.30 Å, 3 V at 3.11 Å, 6 Zr at 3.15 Å, 3 Nb at 3.25 Å
Nb ×3 at 0.3333 0.6667 0.7899; neighbours 6 C at 2.23 Å, 9 Nb at 3.15–3.17 Å, 3 Zr at 3.25 Å
Nb ×3 at 0.6667 0.3333 0.7054; neighbours 6 C at 2.22–2.24 Å, 3 V at 3.02 Å, 9 Nb at 3.15–3.17 Å
V ×3 at 0.6667 0.3333 0.9603; neighbours 6 C at 2.15 Å, 3 Nb at 3.02 Å, 3 Zr at 3.11 Å, 6 V at 3.15 Å
C ×3 at 0.6667 0.3333 0.8318; neighbours 3 Nb at 2.23 Å, 3 Zr at 2.30 Å
C ×3 at 0.0000 0.0000 0.7479; neighbours 6 Nb at 2.23 Å
C ×3 at 0.0000 0.0000 0.9975; neighbours 3 V at 2.15 Å, 3 Nb at 2.22 Å
C ×3 at 0.3333 0.6667 0.9226; neighbours 3 V at 2.16 Å, 3 Zr at 2.28 Å
Volume 87.8 Å³ per formula unit, formation energy -523 kJ/mol

### H25AsCl10O10
Space group Cc (No. 9), 184 atoms in the conventional cell
Cell: a = 14.005 Å, b = 13.059 Å, c = 12.107 Å, β = 95.36 °
As ×4 at 0.2476 0.7501 0.4993; neighbours 6 Cl at 2.22–2.26 Å
H ×4 at 0.0161 0.0675 0.1110; neighbours 1 O at 0.98 Å
H ×4 at 0.9890 0.0617 0.3767; neighbours 1 O at 0.98 Å
H ×4 at 0.0806 0.7924 0.1810; neighbours 1 O at 1.00 Å
H ×4 at 0.9079 0.7777 0.3145; neighbours 1 O at 0.98 Å
H ×4 at 0.6921 0.6046 0.5173; neighbours 1 O at 1.01 Å
H ×4 at 0.3076 0.6014 0.9781; neighbours 1 O at 1.01 Å
H ×4 at 0.7213 0.4889 0.2545; neighbours 1 O at 0.98 Å
H ×4 at 0.2842 0.4872 0.2434; neighbours 1 O at 0.98 Å
H ×4 at 0.8013 0.6476 0.5044; neighbours 1 O at 1.01 Å
H ×4 at 0.1981 0.6419 0.9946; neighbours 1 O at 1.00 Å
H ×4 at 0.9659 0.1797 0.1132; neighbours 1 O at 0.99 Å
H ×4 at 0.0332 0.1736 0.3814; neighbours 1 O at 0.98 Å
H ×4 at 0.7773 0.5879 0.2369; neighbours 1 O at 0.97 Å
H ×4 at 0.2360 0.5898 0.2634; neighbours 1 O at 0.97 Å
H ×4 at 0.8838 0.4918 0.3205; neighbours 1 O at 0.99 Å
H ×4 at 0.1121 0.4977 0.1872; neighbours 1 O at 0.98 Å
H ×4 at 0.9761 0.4289 0.3817; neighbours 1 O at 0.99 Å
H ×4 at 0.0217 0.4419 0.1265; neighbours 1 O at 0.98 Å
H ×4 at 0.0477 0.6922 0.1148; neighbours 1 O at 0.99 Å
H ×4 at 0.9509 0.6870 0.3827; neighbours 1 O at 0.98 Å
H ×4 at 0.7428 0.5884 0.3986; neighbours 1 O at 1.01 Å
H ×4 at 0.2588 0.5842 0.1000; neighbours 1 O at 1.02 Å
H ×4 at 0.0056 0.7123 0.2411; neighbours 1 O at 1.07 Å
H ×4 at 0.9990 0.1146 0.2367; neighbours 1 O at 1.11 Å
H ×4 at 0.9930 0.4936 0.2657; neighbours 1 O at 1.08 Å
Cl ×4 at 0.8038 0.2558 0.3307; neighbours 1 As at 2.26 Å
Cl ×4 at 0.1924 0.2543 0.1677; neighbours 1 As at 2.25 Å
Cl ×4 at 0.6119 0.4338 0.1318
Cl ×4 at 0.3899 0.4309 0.3673
Cl ×4 at 0.1241 0.8473 0.4354; neighbours 1 As at 2.22 Å
Cl ×4 at 0.8713 0.8471 0.0622; neighbours 1 As at 2.22 Å
Cl ×4 at 0.8332 0.3922 0.5476; neighbours 1 As at 2.26 Å
Cl ×4 at 0.1625 0.3915 0.9502; neighbours 1 As at 2.25 Å
Cl ×4 at 0.9294 0.6765 0.5645
Cl ×4 at 0.0660 0.6778 0.9459
O ×4 at 0.9717 0.1108 0.1480; neighbours 3 H at 0.98–1.11 Å
O ×4 at 0.0317 0.1082 0.3419; neighbours 2 H at 0.98 Å
O ×4 at 0.7360 0.6343 0.4645; neighbours 3 H at 1.01 Å
O ×4 at 0.2637 0.6295 0.0324; neighbours 3 H at 1.00–1.02 Å
O ×4 at 0.7709 0.5337 0.2907; neighbours 2 H at 0.97 Å
O ×4 at 0.2364 0.5351 0.2091; neighbours 2 H at 0.97 Å
O ×4 at 0.9543 0.4903 0.3384; neighbours 3 H at 0.99–1.08 Å
O ×4 at 0.0423 0.4997 0.1741; neighbours 2 H at 0.98 Å
O ×4 at 0.0644 0.7188 0.1906; neighbours 3 H at 0.99–1.07 Å
O ×4 at 0.9304 0.7073 0.3066; neighbours 2 H at 0.98 Å
Volume 551.2 Å³ per formula unit, formation energy -4340 kJ/mol

### MgMn2O2F2
Space group Amm2 (No. 38), 14 atoms in the conventional cell
Cell: a = 3.091 Å, b = 6.936 Å, c = 8.645 Å
Mg ×2 at 0.0000 0.5000 0.7062; neighbours 2 O at 1.90 Å, 2 F at 2.00 Å
Mn ×2 at 0.5000 0.5000 0.3934; neighbours 1 O at 1.85 Å, 4 F at 2.23 Å
Mn ×2 at 0.0000 0.5000 0.0287; neighbours 4 O at 2.02–2.29 Å, 2 F at 2.29 Å
O ×2 at 0.5000 0.5000 0.8333; neighbours 2 Mg at 1.90 Å, 2 Mn at 2.29 Å
O ×2 at 0.5000 0.5000 0.1791; neighbours 3 Mn at 1.85–2.02 Å
F ×4 at 0.0000 0.1696 0.0198; neighbours 1 Mg at 2.00 Å, 3 Mn at 2.23–2.29 Å
Volume 92.7 Å³ per formula unit, formation energy -1644 kJ/mol